Crystal structures (calculated, ±0.05 eV/atom)

### Nd2Zr8O19
Space group Pmm2 (No. 25), 29 atoms in the conventional cell
Cell: a = 3.593 Å, b = 3.638 Å, c = 26.369 Å
Nd ×1 at 0.5000 0.0000 0.9873
Nd ×1 at 0.0000 0.5000 0.1105
Zr ×1 at 0.5000 0.0000 0.2103
Zr ×1 at 0.5000 0.0000 0.4048
Zr ×1 at 0.0000 0.5000 0.3077
Zr ×1 at 0.0000 0.5000 0.5024
Zr ×1 at 0.0000 0.5000 0.6965
Zr ×1 at 0.5000 0.0000 0.5993
Zr ×1 at 0.5000 0.0000 0.7929
Zr ×1 at 0.0000 0.5000 0.8891
O ×1 at 0.0000 0.0000 0.2508
O ×1 at 0.5000 0.5000 0.3652
O ×1 at 0.0000 0.0000 0.4454
O ×1 at 0.5000 0.5000 0.5593
O ×1 at 0.0000 0.0000 0.6407
O ×1 at 0.5000 0.5000 0.7511
O ×1 at 0.0000 0.0000 0.8371
O ×1 at 0.5000 0.5000 0.8451
O ×1 at 0.5000 0.5000 0.9386
O ×1 at 0.0000 0.0000 0.9353
O ×1 at 0.5000 0.5000 0.0500
O ×1 at 0.5000 0.5000 0.1703
O ×1 at 0.0000 0.0000 0.1541
O ×1 at 0.5000 0.5000 0.2675
O ×1 at 0.0000 0.0000 0.3478
O ×1 at 0.5000 0.5000 0.4622
O ×1 at 0.0000 0.0000 0.5428
O ×1 at 0.5000 0.5000 0.6554
O ×1 at 0.0000 0.0000 0.7385
Volume 344.7 Å³ per formula unit, formation energy -3.712 eV/atom

---

### NdOs2Si2
Space group I4/mmm (No. 139), 10 atoms in the conventional cell
Cell: a = 4.169 Å, c = 9.787 Å
Nd ×2 at 0.0000 0.0000 0.0000
Si ×4 at 0.0000 0.0000 0.3695
Os ×4 at 0.5000 0.0000 0.2500
Volume 85.0 Å³ per formula unit, formation energy -0.692 eV/atom

---

### NdOsSi3
Space group I4mm (No. 107), 10 atoms in the conventional cell
Cell: a = 4.198 Å, c = 9.938 Å
Nd ×2 at 0.5000 0.5000 0.5030
Si ×2 at 0.0000 0.0000 0.5806
Si ×4 at 0.5000 0.0000 0.7383
Os ×2 at 0.5000 0.5000 0.8459
Volume 87.5 Å³ per formula unit, formation energy -0.621 eV/atom

---

### NdP5
Space group P2_1/m (No. 11), 12 atoms in the conventional cell
Cell: a = 4.918 Å, b = 9.531 Å, c = 5.435 Å, β = 103.20 °
Nd ×2 at 0.5202 0.7500 0.3577
P ×2 at 0.7862 0.7500 0.9092
P ×4 at 0.1195 0.5903 0.9585
P ×4 at 0.2112 0.5338 0.6007
Volume 124.0 Å³ per formula unit, formation energy -0.635 eV/atom

---

### NdP
Space group Fm-3m (No. 225), 8 atoms in the conventional cell
Cell: a = 5.829 Å
Nd ×4 at 0.0000 0.0000 0.5000
P ×4 at 0.0000 0.0000 0.0000
Volume 49.5 Å³ per formula unit, formation energy -1.747 eV/atom

---

### NdPd2P2
Space group I4/mmm (No. 139), 10 atoms in the conventional cell
Cell: a = 4.113 Å, c = 9.821 Å
Nd ×2 at 0.5000 0.5000 0.5000
P ×4 at 0.0000 0.0000 0.3877
Pd ×4 at 0.0000 0.5000 0.2500
Volume 83.1 Å³ per formula unit, formation energy -1.071 eV/atom

---

### NdRu2P2
Space group I4/mmm (No. 139), 10 atoms in the conventional cell
Cell: a = 4.042 Å, c = 9.752 Å
Nd ×2 at 0.5000 0.5000 0.5000
P ×4 at 0.5000 0.5000 0.8718
Ru ×4 at 0.0000 0.5000 0.7500
Volume 79.7 Å³ per formula unit, formation energy -1.072 eV/atom

---

### NdPS4
Space group I4_1/acd (No. 142), 96 atoms in the conventional cell, origin choice 2
Cell: a = 10.809 Å, c = 19.192 Å
Nd ×8 at 0.0000 0.2500 0.8750
Nd ×8 at 0.5000 0.7500 0.1250
P ×16 at 0.0370 0.0000 0.2500
S ×32 at 0.0914 0.6118 0.9978
S ×32 at 0.2524 0.3195 0.0873
Volume 140.1 Å³ per formula unit, formation energy -1.269 eV/atom

---

Crystal structures (±0.7 kcal/mol per atom)

NdPS
Space group Pnma (No. 62), 24 atoms in the conventional cell
Cell: a = 5.514 Å, b = 5.447 Å, c = 16.809 Å
Nd ×4 at 0.4831 0.2500 0.8626; neighbours 5 S at 2.82–2.92 Å, 4 P at 3.15–3.18 Å
Nd ×4 at 0.0176 0.2500 0.1483; neighbours 5 S at 2.79–2.86 Å, 4 P at 2.95–3.16 Å
P ×8 at 0.3016 0.4581 0.4972; neighbours 2 P at 2.24–2.27 Å, 4 Nd at 2.95–3.18 Å
S ×4 at 0.4841 0.2500 0.6887; neighbours 5 Nd at 2.81–2.92 Å
S ×4 at 0.0138 0.2500 0.3187; neighbours 5 Nd at 2.79–2.86 Å
Volume 63.1 Å³ per formula unit, formation energy -127 kcal/mol

---

TlNdP2S7
Space group P2_1/c (No. 14), 44 atoms in the conventional cell
Cell: a = 9.575 Å, b = 12.226 Å, c = 8.961 Å, β = 90.38 °
Nd ×4 at 0.3555 0.3581 0.6062; neighbours 8 S at 2.86–3.03 Å
Tl ×4 at 0.8961 0.1896 0.8725; neighbours 8 S at 3.18–3.43 Å
P ×4 at 0.3125 0.9609 0.7998; neighbours 4 S at 2.02–2.11 Å
P ×4 at 0.2225 0.4006 0.9766; neighbours 4 S at 2.00–2.12 Å
S ×4 at 0.3513 0.8034 0.8547; neighbours 1 P at 2.02 Å, 1 Nd at 2.90 Å, 2 Tl at 3.41 Å
S ×4 at 0.1592 0.0215 0.9288; neighbours 1 P at 2.02 Å, 1 Nd at 2.86 Å, 2 Tl at 3.18–3.29 Å
S ×4 at 0.2475 0.9432 0.5756; neighbours 2 P at 2.11 Å, 1 Tl at 3.43 Å
S ×4 at 0.1250 0.2058 0.6121; neighbours 1 P at 2.01 Å, 1 Nd at 2.89 Å, 2 Tl at 3.22–3.31 Å
S ×4 at 0.4106 0.3341 0.9272; neighbours 1 P at 2.03 Å, 2 Nd at 2.90–2.94 Å
S ×4 at 0.1253 0.4447 0.7876; neighbours 1 P at 2.00 Å, 1 Nd at 2.94 Å, 1 Tl at 3.33 Å
S ×4 at 0.4823 0.0591 0.8181; neighbours 1 P at 2.03 Å, 2 Nd at 2.98–3.03 Å
Volume 262.2 Å³ per formula unit, formation energy -223 kcal/mol